Crystal structure (calculated, from a machine-learned potential, ±0.03 eV/atom)

### Ni2N2S3O12
Space group P2_13 (No. 198), 76 atoms in the conventional cell
Cell: a = 9.622 Å
Ni ×4 at 0.3342 0.3342 0.3342; neighbours 6 O at 2.02 Å
Ni ×4 at 0.6001 0.6001 0.6001; neighbours 6 O at 1.84–1.99 Å
S ×12 at 0.0150 0.2051 0.3723; neighbours 4 O at 1.44–1.57 Å
N ×4 at 0.0328 0.0328 0.0328
N ×4 at 0.8269 0.8269 0.8269
O ×12 at 0.9976 0.0474 0.3340; neighbours 1 S at 1.57 Å, 1 Ni at 1.84 Å
O ×12 at 0.2654 0.5073 0.4312; neighbours 1 S at 1.44 Å, 1 Ni at 2.02 Å
O ×12 at 0.0425 0.7659 0.2533; neighbours 1 S at 1.45 Å, 1 Ni at 1.99 Å
O ×12 at 0.1596 0.2346 0.3939; neighbours 1 S at 1.44 Å, 1 Ni at 2.02 Å
Volume 222.7 Å³ per formula unit, formation energy -0.581 eV/atom
Same arrangement of atoms: Co2N2S3O12

Crystal structure (±0.05 eV/atom)

### RbNiN
Space group Pnma (No. 62), 12 atoms in the conventional cell
Cell: a = 10.884 Å, b = 3.479 Å, c = 6.134 Å
Rb ×4 at 0.6569 0.7500 0.0682; neighbours 4 N at 2.98–3.19 Å
Ni ×4 at 0.5551 0.7500 0.5787; neighbours 3 N at 1.82–2.02 Å, 2 Ni at 2.32 Å
N ×4 at 0.9265 0.7500 0.1578; neighbours 3 Ni at 1.82–2.02 Å, 4 Rb at 2.98–3.19 Å
Volume 58.1 Å³ per formula unit, formation energy 0.103 eV/atom